Polymorphs of CoNdO3 (calculated, ±7 meV/atom)

1) Pm-3m, 52.0 Å³ per formula unit, relative energy 101 meV/atom; a = 3.732 Å
   Nd (0.500, 0.500, 0.500): 12 O at 2.64 Å
   Co (0.000, 0.000, 0.000): 6 O at 1.87 Å
   O (0.500, 0.000, 0.000): 2 Co at 1.87 Å, 4 Nd at 2.64 Å

2) Pnma, 53.1 Å³ per formula unit, relative energy 0 meV/atom; a = 5.340 Å, b = 7.502 Å, c = 5.300 Å
   Nd (0.455, 0.750, 0.508): 12 O at 2.31–3.24 Å
   Co (0.500, 0.500, 0.000): 6 O at 1.92 Å
   O (0.791, 0.460, 0.208): 2 Co at 1.93 Å, 4 Nd at 2.33–3.24 Å
   O (0.988, 0.250, 0.577): 2 Co at 1.92 Å, 4 Nd at 2.31–3.03 Å

---

Polymorphs of MgNd2Cr2O8

a) C2, 175.7 Å³ per formula unit, relative energy 0 meV/atom; a = 9.611 Å, b = 7.360 Å, c = 6.420 Å, β = 129.3 °
   Nd: 8 O at 2.31–2.64 Å
   Mg: 6 O at 1.98–2.25 Å
   Cr: 4 O at 1.73–1.83 Å
   O: 1 Cr at 1.73–1.83 Å, 0 to 1 Mg at 1.98–2.25 Å, 2 Nd at 2.31–2.64 Å

b) C2, 179.2 Å³ per formula unit, relative energy 11 meV/atom; a = 6.435 Å, b = 10.388 Å, c = 6.216 Å, β = 120.4 °
   Nd: 8 O at 2.32–2.57 Å
   Mg: 4 O at 1.96 Å
   Cr: 4 O at 1.73–1.84 Å
   O: 1 Cr at 1.73–1.84 Å, 0 to 1 Mg at 1.96 Å, 2 Nd at 2.32–2.57 Å

---

Polymorphs of BaSrNdCrO6 (±1.5 kcal/mol)

A) P1, 140.7 Å³ per formula unit, energy above the lowest 0.0 kcal/mol
   Ba: 12 O at 2.70–3.40 Å
   Sr: 12 O at 2.59–3.27 Å
   Nd: 6 O at 2.22–2.33 Å
   Cr: 6 O at 1.76–2.09 Å
   O: 1 Cr at 1.76–2.09 Å, 1 Nd at 2.22–2.33 Å, 2 Ba at 2.70–3.40 Å, 2 Sr at 2.59–3.27 Å

B) F-43m, 140.2 Å³ per formula unit, energy above the lowest 3.6 kcal/mol
   Ba: 12 O at 2.92 Å
   Sr: 12 O at 2.92 Å
   Nd: 6 O at 2.25 Å
   Cr: 6 O at 1.87 Å
   O: 1 Cr at 1.87 Å, 1 Nd at 2.25 Å, 2 Sr at 2.92 Å, 2 Ba at 2.92 Å

---

Polymorphs of NdCrO3 (±7 meV/atom)

a) Pnma, 56.7 Å³ per formula unit, relative energy 0 meV/atom
   Nd: 10 O at 2.33–3.18 Å
   Cr: 6 O at 1.97 Å
   O: 2 Cr at 1.98 Å, 3 Nd at 2.36–2.68 Å
   O: 2 Cr at 1.97 Å, 4 Nd at 2.33–3.18 Å

b) Pm-3m, 55.7 Å³ per formula unit, relative energy 118 meV/atom
   Nd: 12 O at 2.70 Å
   Cr: 6 O at 1.91 Å
   O: 2 Cr at 1.91 Å, 4 Nd at 2.70 Å

---

Crystal structures (±1.2 kcal/mol per atom)

### NdSmCr4O12
Space group Cm (No. 8), 36 atoms in the conventional cell
Cell: a = 7.909 Å, b = 7.203 Å, c = 7.231 Å, β = 90.04 °
Nd ×2; neighbours 12 O at 2.35–3.14 Å
Sm ×2; neighbours 12 O at 2.34–3.13 Å
Cr ×4; neighbours 6 O at 1.72–2.23 Å
Cr ×4; neighbours 6 O at 1.74–2.21 Å
O ×4; neighbours 2 Cr at 1.72–2.23 Å, 1 Sm at 2.61 Å, 1 Nd at 2.62 Å
O ×4; neighbours 2 Cr at 1.74–2.21 Å, 1 Sm at 2.47 Å, 1 Nd at 2.52 Å
O ×2; neighbours 2 Cr at 1.88 Å, 1 Sm at 2.34 Å, 1 Nd at 3.14 Å
O ×2; neighbours 2 Cr at 1.86 Å, 1 Nd at 2.35 Å, 1 Sm at 3.13 Å
O ×2; neighbours 2 Cr at 1.85 Å, 1 Nd at 2.36 Å, 1 Sm at 2.92 Å
O ×2; neighbours 2 Cr at 1.84 Å, 1 Sm at 2.36 Å, 1 Nd at 2.91 Å
O ×4; neighbours 2 Cr at 1.80–1.92 Å, 2 Nd at 2.38–2.99 Å
O ×4; neighbours 2 Cr at 1.80–1.91 Å, 2 Sm at 2.34–3.03 Å
Volume 206.0 Å³ per formula unit, formation energy -947 kcal/mol

### SrNdCr4O12
Space group P1 (No. 1), 18 atoms in the conventional cell
Cell: a = 5.263 Å, b = 6.938 Å, c = 7.734 Å, α = 100.41 °, β = 95.47 °, γ = 107.42 °
Sr ×1; neighbours 8 O at 2.48–2.94 Å
Nd ×1; neighbours 8 O at 2.27–3.27 Å
Cr ×1; neighbours 4 O at 1.63–1.82 Å
Cr ×1; neighbours 4 O at 1.65–1.86 Å
Cr ×1; neighbours 4 O at 1.61–1.83 Å
Cr ×1; neighbours 4 O at 1.60–1.83 Å
O ×1; neighbours 1 Cr at 1.66 Å, 1 Nd at 2.47 Å, 1 Sr at 2.81 Å
O ×1; neighbours 1 Cr at 1.63 Å, 1 Nd at 2.49 Å
O ×1; neighbours 1 Cr at 1.75 Å, 1 Nd at 2.33 Å, 1 Sr at 2.48 Å
O ×1; neighbours 1 Cr at 1.61 Å, 1 Sr at 2.63 Å
O ×1; neighbours 1 Cr at 1.60 Å, 1 Sr at 2.48 Å
O ×1; neighbours 2 Cr at 1.81 Å, 1 Sr at 2.62 Å
O ×1; neighbours 1 Cr at 1.65 Å, 1 Nd at 2.27 Å
O ×1; neighbours 2 Cr at 1.82–1.86 Å, 1 Nd at 2.41 Å
O ×1; neighbours 2 Cr at 1.78–1.84 Å, 1 Sr at 2.59 Å
O ×1; neighbours 1 Cr at 1.63 Å, 2 Nd at 2.44–3.27 Å
O ×1; neighbours 1 Cr at 1.63 Å, 2 Sr at 2.58–2.94 Å
O ×1; neighbours 2 Cr at 1.83 Å, 1 Nd at 2.53 Å
Volume 261.6 Å³ per formula unit, formation energy -923 kcal/mol

### SrNdCrZrO6
Space group F-43m (No. 216), 40 atoms in the conventional cell
Cell: a = 7.934 Å
Sr ×4; neighbours 12 O at 2.81 Å
Nd ×4; neighbours 12 O at 2.81 Å
Zr ×4; neighbours 6 O at 2.03 Å
Cr ×4; neighbours 6 O at 1.93 Å
O ×24; neighbours 1 Cr at 1.93 Å, 1 Zr at 2.03 Å, 2 Nd at 2.81 Å, 2 Sr at 2.81 Å
Volume 124.8 Å³ per formula unit, formation energy -756 kcal/mol

### NdCrTeO6
Space group P-31c (No. 163), 18 atoms in the conventional cell
Cell: a = 5.129 Å, c = 10.069 Å
Nd ×2; neighbours 6 O at 2.38 Å
Cr ×2; neighbours 6 O at 1.98 Å
Te ×2; neighbours 6 O at 1.92 Å
O ×12; neighbours 1 Te at 1.92 Å, 1 Cr at 1.98 Å, 1 Nd at 2.38 Å
Volume 114.7 Å³ per formula unit, formation energy -490 kcal/mol

### NdCrTiO5
Space group Pbam (No. 55), 32 atoms in the conventional cell
Cell: a = 7.285 Å, b = 8.731 Å, c = 5.866 Å
Nd ×4; neighbours 8 O at 2.41–2.51 Å
Ti ×4; neighbours 6 O at 1.95 Å
Cr ×4; neighbours 5 O at 1.89–1.98 Å
O ×8; neighbours 1 Ti at 1.95 Å, 1 Cr at 1.98 Å, 2 Nd at 2.42–2.51 Å
O ×4; neighbours 2 Ti at 1.96 Å, 2 Nd at 2.41–2.47 Å
O ×4; neighbours 1 Cr at 1.89 Å, 2 Ti at 1.96 Å
O ×4; neighbours 2 Cr at 1.96 Å, 2 Nd at 2.41 Å
Volume 93.3 Å³ per formula unit, formation energy -583 kcal/mol

### NdCrSb3
Space group Pbcm (No. 57), 20 atoms in the conventional cell
Cell: a = 12.915 Å, b = 6.136 Å, c = 6.045 Å
Nd ×4; neighbours 9 Sb at 3.22–3.30 Å, 2 Cr at 3.54 Å, 4 Nd at 4.27–4.34 Å
Cr ×4; neighbours 6 Sb at 2.69–2.74 Å, 2 Cr at 3.02 Å, 2 Nd at 3.54 Å
Sb ×4; neighbours 4 Sb at 3.02–3.07 Å, 4 Nd at 3.26 Å
Sb ×4; neighbours 4 Cr at 2.69 Å, 1 Sb at 3.14 Å, 1 Nd at 3.22 Å
Sb ×4; neighbours 2 Cr at 2.74 Å, 1 Sb at 3.14 Å, 4 Nd at 3.22–3.30 Å
Volume 119.8 Å³ per formula unit, formation energy -70 kcal/mol

---

Crystal structure (±0.7 kcal/mol per atom)

### Cs2NaNdCl6
Space group Fm-3m (No. 225), 40 atoms in the conventional cell
Cell: a = 10.772 Å
Cs ×8 at 0.2500 0.7500 0.2500; neighbours 12 Cl at 3.81 Å
Na ×4 at 0.0000 0.0000 0.5000; neighbours 6 Cl at 2.70 Å
Nd ×4 at 0.5000 0.5000 0.0000; neighbours 6 Cl at 2.69 Å
Cl ×24 at 0.2496 0.0000 0.0000; neighbours 1 Nd at 2.69 Å, 1 Na at 2.70 Å, 4 Cs at 3.81 Å
Volume 312.5 Å³ per formula unit, formation energy -570 kcal/mol
Same arrangement of atoms: K2CuPrCl6, Cs2KEuCl6, K2LiFeF6, Cs2TlYCl6

---

Cs2LNdCl6, L = Na, K and Rb, space group Fm-3m (No. 225)

| compound | a (Å) | L–Cl distance (Å) | energy of formation (kcal/mol) |
| --- | --- | --- | --- |
| Cs2NaNdCl6 | 10.772 | 2.70 | -570 |
| Cs2KNdCl6 | 11.218 | 2.92 | -568 |
| Cs2RbNdCl6 | 11.447 | 3.04 | -563 |

---

Cs2AgNdQ6, Q = Cl, Br and I, space group Fm-3m (No. 225) (±0.03 eV per atom)

| compound | a (Å) | volume per formula unit (Å³) | formation energy from the elements (eV per formula unit) |
| --- | --- | --- | --- |
| Cs2AgNdCl6 | 10.764 | 311.8 | -21.64 |
| Cs2AgNdBr6 | 11.265 | 357.4 | -18.27 |
| Cs2AgNdI6 | 12.036 | 435.9 | -14.42 |

---

Polymorphs of MgCuNd2O4 (±7 meV/atom)

A) P-4m2, 116.4 Å³ per formula unit, energy above the lowest 0 meV/atom
   Nd: 6 O at 2.36–2.43 Å
   Mg: 4 O at 2.00 Å
   Cu: 2 O at 1.85 Å
   O: 2 Mg at 2.00 Å, 2 Nd at 2.36 Å
   O: 1 Cu at 1.85 Å, 4 Nd at 2.43 Å

B) Amm2, 123.2 Å³ per formula unit, energy above the lowest 80 meV/atom
   Nd: 6 O at 2.27–2.47 Å
   Nd: 5 O at 2.26–2.48 Å
   Mg: 4 O at 2.02–2.19 Å
   Cu: 2 O at 2.01 Å
   O: 2 Cu at 2.01 Å, 2 Mg at 2.02 Å, 1 Nd at 2.48 Å
   O: 4 Nd at 2.26–2.35 Å
   O: 2 Mg at 2.19 Å, 2 Nd at 2.47 Å
   O: 4 Nd at 2.27–2.35 Å

C) Cm, 107.9 Å³ per formula unit, energy above the lowest 191 meV/atom
   Nd: 7 O at 2.34–2.63 Å
   Nd: 7 O at 2.34–2.62 Å
   Mg: 4 O at 2.07 Å
   Cu: 4 O at 2.08 Å
   O: 5 Nd at 2.34–2.48 Å
   O: 5 Nd at 2.34–2.49 Å
   O: 2 Mg at 2.07 Å, 2 Cu at 2.08 Å, 2 Nd at 2.60–2.63 Å
   O: 2 Cu at 2.08 Å, 2 Mg at 2.08 Å, 2 Nd at 2.62 Å

---

Polymorphs of NdCu6 (±1.1 kcal/mol)

A) P2_1/c, 102.2 Å³ per formula unit, relative energy 0.0 kcal/mol; a = 5.033 Å, b = 10.100 Å, c = 8.044 Å, β = 91.2 °
   Nd (0.742, 0.064, 0.740): 19 Cu at 2.86–3.39 Å, 2 Nd at 4.71–4.87 Å
   Cu (0.497, 0.693, 0.434): 9 Cu at 2.44–2.71 Å, 3 Nd at 3.06–3.28 Å
   Cu (0.993, 0.190, 0.063): 9 Cu at 2.43–2.70 Å, 3 Nd at 3.13–3.28 Å
   Cu (0.753, 0.143, 0.354): 10 Cu at 2.51–3.17 Å, 4 Nd at 3.09–3.39 Å
   Cu (0.751, 0.755, 0.683): 9 Cu at 2.44–2.75 Å, 3 Nd at 3.16–3.24 Å
   Cu (0.768, 0.596, 0.939): 9 Cu at 2.48–3.17 Å, 3 Nd at 2.89–2.94 Å
   Cu (0.750, 0.516, 0.599): 9 Cu at 2.43–3.02 Å, 3 Nd at 2.86–2.99 Å
B) Pnma, 102.2 Å³ per formula unit, relative energy 0.0 kcal/mol; a = 8.044 Å, b = 5.031 Å, c = 10.100 Å
   Nd (0.260, 0.250, 0.065): 19 Cu at 2.87–3.36 Å, 2 Nd at 4.79 Å
   Cu (0.146, 0.250, 0.357): 10 Cu at 2.51–3.05 Å, 4 Nd at 3.09–3.36 Å
   Cu (0.817, 0.250, 0.745): 9 Cu at 2.45–2.74 Å, 3 Nd at 3.16–3.23 Å
   Cu (0.562, 0.250, 0.904): 8 Cu at 2.48–3.05 Å, 3 Nd at 2.91 Å
   Cu (0.902, 0.250, 0.984): 9 Cu at 2.44–2.99 Å, 3 Nd at 2.87–2.99 Å
   Cu (0.435, 0.495, 0.309): 9 Cu at 2.44–2.68 Å, 3 Nd at 3.10–3.28 Å